# Relaxed crystal structures (computed, ±0.03 eV per atom)

### BaCl2O6
Space group Fdd2 (No. 43), 72 atoms in the conventional cell
Cell: a = 11.683 Å, b = 13.320 Å, c = 7.628 Å
Ba ×8 at 0.7500 0.2500 0.9990; neighbours 10 O at 2.74–3.02 Å, 6 Cl at 3.56–3.93 Å
Cl ×16 at 0.9491 0.2289 0.5597; neighbours 3 O at 1.47–1.50 Å, 3 Ba at 3.56–3.93 Å
O ×16 at 0.0322 0.8068 0.1207; neighbours 1 Cl at 1.50 Å, 2 Ba at 2.78–2.81 Å
O ×16 at 0.7265 0.8914 0.7661; neighbours 1 Cl at 1.49 Å, 2 Ba at 2.79–3.02 Å
O ×16 at 0.8796 0.2004 0.7117; neighbours 1 Cl at 1.47 Å, 1 Ba at 2.74 Å
Volume 148.4 Å³ per formula unit, formation energy -8.21 eV per formula unit

---

### Ba3Cl2O2
Space group Pnma (No. 62), 28 atoms in the conventional cell
Cell: a = 18.839 Å, b = 6.198 Å, c = 7.200 Å
Ba ×4 at 0.5225 0.2500 0.6607; neighbours 4 O at 2.57 Å, 4 Cl at 3.36–3.69 Å
Ba ×4 at 0.6042 0.2500 0.1793; neighbours 2 O at 2.38 Å, 4 Cl at 3.14–3.71 Å
Ba ×4 at 0.6608 0.7500 0.5701; neighbours 2 O at 2.39 Å, 4 Cl at 3.18–3.63 Å
Cl ×4 at 0.5581 0.7500 0.9231; neighbours 7 Ba at 3.14–3.71 Å
Cl ×4 at 0.7028 0.2500 0.8090; neighbours 5 Ba at 3.18–3.63 Å
O ×8 at 0.5820 0.5010 0.4229; neighbours 4 Ba at 2.38–2.57 Å
Volume 210.2 Å³ per formula unit, formation energy -19.90 eV per formula unit

---

### Ba4Os6ClO18
Space group I23 (No. 197), 58 atoms in the conventional cell
Cell: a = 9.342 Å
Ba ×8 at 0.6859 0.3141 0.6859; neighbours 9 O at 2.65–2.85 Å, 1 Cl at 3.01 Å
Os ×12 at 0.3652 0.5000 0.0000; neighbours 6 O at 1.96 Å, 1 Os at 2.52 Å
Cl ×2 at 0.5000 0.5000 0.5000; neighbours 4 Ba at 3.01 Å
O ×24 at 0.8588 0.2097 0.4872; neighbours 2 Os at 1.96 Å, 2 Ba at 2.65–2.85 Å
O ×12 at 0.1611 0.5000 0.5000; neighbours 2 Os at 1.96 Å, 2 Ba at 2.84 Å
Volume 407.6 Å³ per formula unit, formation energy -51.52 eV per formula unit

# Mixtures of solids and their lowest-energy products at 0 K

BaCl2 + Bi: no products of lower energy found

V2O5 + 10 Li ⟶ 2 V + 5 Li2O
Formation energies (eV): V2O5 -16.271; Li 0.000; V 0.000; Li2O -6.229.
ΔE = 2×(0.000) + 5×(-6.229) − 1×(-16.271) − 10×(0.000) ≈ -14.87 ± 0.3 eV

As2O5 + SnO2: no products of lower energy found

MnO + Sm2O3: no products of lower energy found

3 PdI2 + 2 Y ⟶ 3 Pd + 2 YI3
Formation energies (eV): PdI2 -0.796; Y 0.000; Pd 0.000; YI3 -6.544.
ΔE = 3×(0.000) + 2×(-6.544) − 3×(-0.796) − 2×(0.000) ≈ -10.70 ± 0.2 eV

Tm2Se3 + Re: no products of lower energy found

GeO2 + SiO2: no products of lower energy found

3 MnS + 2 Gd ⟶ 3 Mn + Gd2S3
Formation energies (eV): MnS -2.266; Gd 0.000; Mn 0.000; Gd2S3 -11.974.
ΔE = 3×(0.000) + 1×(-11.974) − 3×(-2.266) − 2×(0.000) ≈ -5.18 ± 0.3 eV

TbCl3 + MgCl2: no products of lower energy found

ZrS2 + Hg: no products of lower energy found

BaCl2 + Mn: no products of lower energy found
4 Er2S3 + 2 Rb2S ⟶ Rb3Er7S12 + RbErS2   −80 ± 14 kcal/mol
BBr3 + Hg2Br2: no products of lower energy found
Mn3N2 + 2 Y ⟶ 3 Mn + 2 YN   −137 ± 14 kcal/mol
ZnS + PdS: no products of lower energy found
B2S3 + 6 Rb ⟶ 2 B + 3 Rb2S   −185 ± 9 kcal/mol

# BaCl2O2 polymorphs (±0.8 kcal/mol)

1) Pbcn, 107.4 Å³ per formula unit, relative energy 77.8 kcal/mol; a = 7.760 Å, b = 5.785 Å, c = 9.574 Å
   Ba (0.500, 0.215, 0.250): 4 O at 2.71–2.78 Å, 8 Cl at 3.20–3.59 Å
   Cl (0.603, 0.246, 0.585): 4 Ba at 3.20–3.59 Å
   O (0.336, 0.607, 0.172): 2 Ba at 2.71–2.78 Å
2) P2_1/c, 104.7 Å³ per formula unit, relative energy 0.0 kcal/mol; a = 4.914 Å, b = 11.136 Å, c = 9.016 Å, β = 121.9 °
   Ba (0.590, 0.676, 0.849): 5 O at 2.73–3.30 Å, 8 Cl at 3.10–3.99 Å
   Cl (0.318, 0.612, 0.087): 4 Ba at 3.10–3.24 Å
   Cl (0.992, 0.526, 0.322): 1 O at 1.73 Å, 4 Ba at 3.31–3.99 Å
   O (0.722, 0.586, 0.597): 1 O at 1.44 Å, 1 Cl at 1.73 Å, 2 Ba at 2.86–3.30 Å
   O (0.887, 0.700, 0.657): 1 O at 1.44 Å, 3 Ba at 2.73–2.94 Å

# Relaxed crystal structures (±0.05 eV/atom)

### HgH20C6N2Cl4
Space group P2_1/c (No. 14), 132 atoms in the conventional cell
Cell: a = 6.068 Å, b = 13.009 Å, c = 18.693 Å, β = 106.00 °
Hg ×4 at 0.9295 0.7387 0.6574
H ×4 at 0.5553 0.2386 0.4614
H ×4 at 0.5592 0.9185 0.1935
H ×4 at 0.9044 0.3305 0.4930
H ×4 at 0.9186 0.3116 0.5891
H ×4 at 0.6957 0.3885 0.5305
H ×4 at 0.6862 0.0713 0.4953
H ×4 at 0.9084 0.1227 0.5698
H ×4 at 0.9042 0.1481 0.4750
H ×4 at 0.4153 0.1460 0.5506
H ×4 at 0.4045 0.2816 0.5608
H ×4 at 0.6308 0.2091 0.6224
H ×4 at 0.7906 0.0525 0.1673
H ×4 at 0.8742 0.0227 0.2642
H ×4 at 0.7006 0.1329 0.2321
H ×4 at 0.6047 0.9509 0.3207
H ×4 at 0.3102 0.9387 0.2700
H ×4 at 0.4322 0.0633 0.2959
H ×4 at 0.3920 0.0362 0.0968
H ×4 at 0.3008 0.1113 0.1642
H ×4 at 0.1905 0.9844 0.1401
C ×4 at 0.8061 0.3221 0.5332
C ×4 at 0.8014 0.1358 0.5135
C ×4 at 0.5167 0.2154 0.5663
C ×4 at 0.7403 0.0550 0.2186
C ×4 at 0.4634 0.9859 0.2790
C ×4 at 0.3388 0.0343 0.1478
N ×4 at 0.6605 0.2288 0.5143
N ×4 at 0.5296 0.9923 0.2084
Cl ×4 at 0.3515 0.7353 0.6593
Cl ×4 at 0.7895 0.9031 0.5977
Cl ×4 at 0.7536 0.5984 0.5667
Cl ×4 at 0.9267 0.6980 0.7854
Volume 354.6 Å³ per formula unit, formation energy -0.352 eV/atom

### C6H19Cl4I2NP2
Space group P2_1/c (No. 14), 136 atoms in the conventional cell
Cell: a = 12.342 Å, b = 10.719 Å, c = 14.559 Å, β = 112.61 °
P ×4 at 0.3967 0.7517 0.3365
P ×4 at 0.1831 0.6154 0.3448
H ×4 at 0.8339 0.1915 0.5799
H ×4 at 0.0291 0.7445 0.3412
H ×4 at 0.0967 0.9962 0.9401
H ×4 at 0.3923 0.8713 0.2004
H ×4 at 0.6300 0.4470 0.6234
H ×4 at 0.2481 0.6485 0.6986
H ×4 at 0.7737 0.5694 0.5589
H ×4 at 0.8892 0.0944 0.3304
H ×4 at 0.4740 0.3861 0.6970
H ×4 at 0.4256 0.1507 0.0672
H ×4 at 0.5913 0.7378 0.8480
H ×4 at 0.5575 0.1566 0.5049
H ×4 at 0.9850 0.0258 0.2790
H ×4 at 0.7633 0.4337 0.4844
H ×4 at 0.3257 0.9248 0.4011
H ×4 at 0.5273 0.4437 0.0901
H ×4 at 0.1483 0.0518 0.7322
H ×4 at 0.3186 0.7256 0.1620
H ×4 at 0.1179 0.8216 0.2870
C ×4 at 0.5365 0.8125 0.8574
C ×4 at 0.8937 0.0382 0.2695
C ×4 at 0.1863 0.5201 0.4456
C ×4 at 0.3314 0.8050 0.2119
C ×4 at 0.1192 0.7371 0.8487
C ×4 at 0.4098 0.8781 0.4189
I ×4 at 0.3028 0.2175 0.3118
I ×4 at 0.1438 0.1485 0.5214
N ×4 at 0.6780 0.1348 0.1412
Cl ×4 at 0.4651 0.3814 0.4042
Cl ×4 at 0.0282 0.7076 0.5609
Cl ×4 at 0.3212 0.0030 0.6095
Cl ×4 at 0.1516 0.4378 0.7169
Volume 444.5 Å³ per formula unit, formation energy -0.332 eV/atom

### C18H15Cl2INP
Space group Pna2_1 (No. 33), 152 atoms in the conventional cell
Cell: a = 15.002 Å, b = 13.879 Å, c = 8.491 Å
P ×4 at 0.9263 0.8225 0.8311
H ×4 at 0.0543 0.3717 0.2173
H ×4 at 0.6068 0.2686 0.6593
H ×4 at 0.9019 0.0249 0.9133
H ×4 at 0.1114 0.6404 0.9746
H ×4 at 0.0121 0.9872 0.6951
H ×4 at 0.8904 0.6118 0.2912
H ×4 at 0.4368 0.0309 0.8503
H ×4 at 0.5895 0.9611 0.6374
H ×4 at 0.7569 0.2663 0.3912
H ×4 at 0.7705 0.1160 0.9997
H ×4 at 0.1509 0.0750 0.7647
H ×4 at 0.2428 0.0208 0.9865
H ×4 at 0.6250 0.0332 0.0319
H ×4 at 0.8020 0.1236 0.6425
H ×4 at 0.9390 0.2101 0.5778
C ×4 at 0.9475 0.0359 0.2938
C ×4 at 0.8251 0.3953 0.4601
C ×4 at 0.6575 0.5984 0.0455
C ×4 at 0.8174 0.0182 0.4580
C ×4 at 0.7509 0.3429 0.4131
C ×4 at 0.0795 0.8522 0.0084
C ×4 at 0.4145 0.9695 0.0793
C ×4 at 0.9045 0.7037 0.0912
C ×4 at 0.7643 0.0399 0.9747
C ×4 at 0.8172 0.4933 0.4922
C ×4 at 0.8386 0.9882 0.9257
C ×4 at 0.5793 0.2085 0.4292
C ×4 at 0.4335 0.8761 0.8427
C ×4 at 0.3699 0.5129 0.3324
C ×4 at 0.9297 0.5349 0.9177
C ×4 at 0.3313 0.6105 0.8961
C ×4 at 0.0269 0.8833 0.8824
C ×4 at 0.5975 0.1148 0.6659
I ×4 at 0.4529 0.2618 0.9964
N ×4 at 0.4299 0.6833 0.6390
Cl ×4 at 0.1695 0.2188 0.0538
Cl ×4 at 0.6706 0.7970 0.3185
Volume 442.0 Å³ per formula unit, formation energy 0.003 eV/atom

### C6H18ClINPSi
Space group Iba2 (No. 45), 232 atoms in the conventional cell
Cell: a = 14.896 Å, b = 18.620 Å, c = 9.648 Å
Si ×8 at 0.8274 0.0895 0.6731
P ×8 at 0.1396 0.6425 0.2756
H ×8 at 0.0175 0.5671 0.2376
H ×8 at 0.5985 0.0578 0.6023
H ×8 at 0.6159 0.0150 0.7667
H ×8 at 0.0070 0.7063 0.2196
H ×8 at 0.0992 0.7661 0.2426
H ×8 at 0.0905 0.7148 0.0870
H ×8 at 0.8244 0.1397 0.4364
H ×8 at 0.9099 0.1816 0.5361
H ×8 at 0.9263 0.0942 0.4707
H ×8 at 0.9794 0.0587 0.7539
H ×8 at 0.9343 0.1282 0.8562
H ×8 at 0.8993 0.0385 0.8829
H ×8 at 0.0438 0.6439 0.4719
H ×8 at 0.6487 0.1019 0.0105
H ×8 at 0.1422 0.6967 0.5006
H ×8 at 0.8378 0.9665 0.5937
H ×8 at 0.7479 0.9718 0.7111
H ×8 at 0.7350 0.0040 0.5385
C ×8 at 0.5889 0.0620 0.7139
C ×8 at 0.0782 0.7150 0.1984
C ×8 at 0.8763 0.1307 0.5143
C ×8 at 0.9182 0.0778 0.8043
C ×8 at 0.1164 0.6467 0.4575
C ×8 at 0.7811 0.9999 0.6261
I ×8 at 0.8025 0.2521 0.7995
N ×8 at 0.7459 0.1471 0.7434
Cl ×8 at 0.3721 0.8805 0.3621
Volume 334.5 Å³ per formula unit, formation energy -0.260 eV/atom

### InH38Si4C14Cl
Space group P-1 (No. 2), 116 atoms in the conventional cell
Cell: a = 9.255 Å, b = 11.818 Å, c = 12.108 Å, α = 87.14 °, β = 69.74 °, γ = 67.01 °
In ×2 at 0.4921 0.4885 0.6629
Si ×2 at 0.5492 0.1932 0.7171
Si ×2 at 0.8729 0.2619 0.6314
Si ×2 at 0.1209 0.6804 0.8595
Si ×2 at 0.4460 0.7396 0.8076
H ×2 at 0.6154 0.3381 0.8008
H ×2 at 0.7165 0.0589 0.5258
H ×2 at 0.5067 0.0731 0.5801
H ×2 at 0.5555 0.1947 0.5097
H ×2 at 0.6473 0.1002 0.8815
H ×2 at 0.5658 0.0112 0.8285
H ×2 at 0.7690 0.0028 0.7484
H ×2 at 0.2830 0.3182 0.8813
H ×2 at 0.2498 0.3222 0.7454
H ×2 at 0.2693 0.1904 0.8231
H ×2 at 0.9358 0.1082 0.4697
H ×2 at 0.8669 0.2600 0.4278
H ×2 at 0.0735 0.1852 0.4278
H ×2 at 0.8960 0.4350 0.7231
H ×2 at 0.0737 0.3601 0.5965
H ×2 at 0.8879 0.4657 0.5803
H ×2 at 0.9440 0.1644 0.8045
H ×2 at 0.9881 0.0501 0.6953
H ×2 at 0.1235 0.1271 0.6748
H ×2 at 0.3037 0.7230 0.6780
H ×2 at 0.9978 0.6471 0.7164
H ×2 at 0.0891 0.5071 0.7716
H ×2 at 0.8961 0.6198 0.8615
H ×2 at 0.1761 0.6558 0.0486
H ×2 at 0.0298 0.5952 0.0493
H ×2 at 0.2460 0.5102 0.9724
H ×2 at 0.9787 0.9022 0.8334
H ×2 at 0.8395 0.8490 0.9390
H ×2 at 0.9831 0.8865 0.9776
H ×2 at 0.7192 0.6717 0.6360
H ×2 at 0.5771 0.8178 0.6205
H ×2 at 0.6808 0.8034 0.7218
H ×2 at 0.6383 0.5507 0.8650
H ×2 at 0.5965 0.6851 0.9479
H ×2 at 0.4462 0.6193 0.9838
H ×2 at 0.3792 0.9396 0.9087
H ×2 at 0.2355 0.9569 0.8374
H ×2 at 0.2136 0.8920 0.9734
C ×2 at 0.6396 0.3124 0.7077
C ×2 at 0.5867 0.1239 0.5688
C ×2 at 0.6421 0.0655 0.8017
C ×2 at 0.3165 0.2632 0.7993
C ×2 at 0.9432 0.1977 0.4746
C ×2 at 0.9368 0.3933 0.6332
C ×2 at 0.9918 0.1393 0.7092
C ×2 at 0.3293 0.6711 0.7519
C ×2 at 0.0186 0.6062 0.7952
C ×2 at 0.1465 0.6030 0.9943
C ×2 at 0.9676 0.8447 0.9067
C ×2 at 0.6219 0.7592 0.6843
C ×2 at 0.5394 0.6390 0.9106
C ×2 at 0.3050 0.8961 0.8891
Cl ×2 at 0.6617 0.5444 0.4651
Volume 569.1 Å³ per formula unit, formation energy -0.236 eV/atom

### IrH18C6S3Cl3O3
Space group P1 (No. 1), 68 atoms in the conventional cell
Cell: a = 8.758 Å, b = 9.287 Å, c = 10.785 Å, α = 92.48 °, β = 91.47 °, γ = 113.80 °
H: neighbours 1 C at 1.08 Å
Ir: neighbours 1 O at 2.08–2.11 Å, 2 S at 2.22–2.27 Å, 3 Cl at 2.35–2.37 Å
C: neighbours 3 H at 1.08 Å, 1 S at 1.76–1.79 Å
S: neighbours 1 O at 1.46–1.55 Å, 2 C at 1.76–1.79 Å, 0 to 1 Ir at 2.22–2.27 Å
Cl: neighbours 1 Ir at 2.35–2.37 Å
O: neighbours 1 S at 1.46–1.55 Å, 0 to 1 Ir at 2.08–2.11 Å
Volume 400.5 Å³ per formula unit, formation energy -0.379 eV/atom